# Relaxed crystal structure (computed, ±3 kJ/mol per atom)

Dy2SiO5
Space group Pnma (No. 62), 32 atoms in the conventional cell
Cell: a = 10.109 Å, b = 3.654 Å, c = 10.661 Å
Dy ×4 at 0.0989 0.7500 0.7135; neighbours 7 O at 2.23–2.49 Å
Dy ×4 at 0.1394 0.7500 0.0530; neighbours 7 O at 2.27–2.37 Å
Si ×4 at 0.1832 0.7500 0.3716; neighbours 5 O at 1.62–1.87 Å
O ×4 at 0.0106 0.2500 0.1051; neighbours 4 Dy at 2.23–2.31 Å
O ×4 at 0.0256 0.7500 0.3427; neighbours 1 Si at 1.62 Å, 2 Dy at 2.30 Å
O ×4 at 0.2229 0.7500 0.5247; neighbours 1 Si at 1.68 Å, 3 Dy at 2.32–2.37 Å
O ×4 at 0.2223 0.2500 0.3741; neighbours 2 Si at 1.87 Å, 2 Dy at 2.37–2.49 Å
O ×4 at 0.2324 0.2500 0.7345; neighbours 1 Si at 1.69 Å, 3 Dy at 2.28–2.33 Å
Volume 98.4 Å³ per formula unit, formation energy −2812 kJ/mol

# Relaxed crystal structures (±0.03 eV per atom)

Dy2SiO5
Space group P2_1/c (No. 14), 32 atoms in the conventional cell
Cell: a = 9.024 Å, b = 6.877 Å, c = 6.675 Å, β = 106.34 °
Dy ×4 at 0.8790 0.6397 0.5674; neighbours 9 O at 2.25–3.05 Å
Dy ×4 at 0.5251 0.8739 0.2333; neighbours 7 O at 2.22–2.49 Å
Si ×4 at 0.7992 0.0878 0.5301; neighbours 4 O at 1.59–1.65 Å
O ×4 at 0.8747 0.9524 0.7319; neighbours 1 Si at 1.62 Å, 3 Dy at 2.32–2.59 Å
O ×4 at 0.8972 0.2793 0.5254; neighbours 1 Si at 1.59 Å, 3 Dy at 2.34–3.05 Å
O ×4 at 0.7919 0.9281 0.3435; neighbours 1 Si at 1.65 Å, 3 Dy at 2.25–2.47 Å
O ×4 at 0.6150 0.1353 0.4942; neighbours 1 Si at 1.64 Å, 3 Dy at 2.35–2.49 Å
O ×4 at 0.6142 0.6186 0.4414; neighbours 4 Dy at 2.22–2.31 Å
Volume 99.4 Å³ per formula unit, formation energy -29.73 eV per formula unit

Dy2Si2O7
Space group P-1 (No. 2), 44 atoms in the conventional cell
Cell: a = 6.600 Å, b = 6.629 Å, c = 11.991 Å, α = 94.15 °, β = 90.74 °, γ = 91.72 °
Dy ×2 at 0.6718 0.1737 0.8915; neighbours 8 O at 2.28–2.69 Å
Dy ×2 at 0.3673 0.2263 0.6322; neighbours 9 O at 2.19–3.15 Å
Dy ×2 at 0.8834 0.9096 0.6407; neighbours 8 O at 2.24–2.72 Å
Dy ×2 at 0.9522 0.6718 0.8834; neighbours 8 O at 2.25–2.82 Å
Si ×2 at 0.1455 0.6260 0.3827; neighbours 4 O at 1.61–1.66 Å
Si ×2 at 0.3776 0.7280 0.5955; neighbours 4 O at 1.59–1.65 Å
Si ×2 at 0.4899 0.6678 0.8254; neighbours 4 O at 1.61–1.72 Å
Si ×2 at 0.1552 0.1496 0.8844; neighbours 4 O at 1.60–1.65 Å
O ×2 at 0.0040 0.9873 0.8145; neighbours 1 Si at 1.62 Å, 3 Dy at 2.24–2.69 Å
O ×2 at 0.0003 0.3341 0.9184; neighbours 1 Si at 1.65 Å, 3 Dy at 2.34–2.40 Å
O ×2 at 0.3483 0.2137 0.8138; neighbours 1 Si at 1.60 Å, 2 Dy at 2.19–2.35 Å
O ×2 at 0.2319 0.0856 0.0044; neighbours 1 Si at 1.61 Å, 2 Dy at 2.30–2.39 Å
O ×2 at 0.0733 0.4187 0.3141; neighbours 1 Si at 1.61 Å, 2 Dy at 2.31–2.40 Å
O ×2 at 0.9645 0.7716 0.4276; neighbours 1 Si at 1.63 Å, 3 Dy at 2.30–2.72 Å
O ×2 at 0.2890 0.7800 0.3144; neighbours 1 Si at 1.64 Å, 3 Dy at 2.35–2.53 Å
O ×2 at 0.2883 0.5740 0.4914; neighbours 2 Si at 1.65–1.66 Å, 2 Dy at 3.01–3.05 Å
O ×2 at 0.3541 0.4877 0.1260; neighbours 1 Si at 1.61 Å, 2 Dy at 2.25–2.28 Å
O ×2 at 0.3786 0.1371 0.2112; neighbours 1 Si at 1.63 Å, 3 Dy at 2.34–2.82 Å
O ×2 at 0.6981 0.2913 0.0932; neighbours 1 Si at 1.61 Å, 2 Dy at 2.32–2.49 Å
O ×2 at 0.5983 0.4269 0.3037; neighbours 2 Si at 1.65–1.72 Å, 1 Dy at 2.37 Å
O ×2 at 0.4135 0.1730 0.4467; neighbours 1 Si at 1.61 Å, 3 Dy at 2.24–3.15 Å
O ×2 at 0.7720 0.0924 0.3768; neighbours 1 Si at 1.59 Å, 2 Dy at 2.27 Å
Volume 130.7 Å³ per formula unit, formation energy -39.62 eV per formula unit

SmDyO3
Space group Pnma (No. 62), 20 atoms in the conventional cell
Cell: a = 5.981 Å, b = 8.421 Å, c = 5.728 Å
Sm ×4 at 0.0542 0.7500 0.9808; neighbours 8 O at 2.28–3.11 Å
Dy ×4 at 0.0000 0.5000 0.5000; neighbours 6 O at 2.22–2.31 Å
O ×4 at 0.0761 0.2500 0.6449; neighbours 2 Sm at 2.28–2.40 Å, 2 Dy at 2.31 Å
O ×8 at 0.1915 0.0776 0.1884; neighbours 2 Dy at 2.22–2.24 Å, 3 Sm at 2.28–3.11 Å
Volume 72.1 Å³ per formula unit, formation energy -18.80 eV per formula unit